Relaxed crystal structure (computed, machine-learned potential, ±0.05 eV/atom)

### LiBa2In
Space group Amm2 (No. 38), 8 atoms in the conventional cell
Cell: a = 4.234 Å, b = 8.496 Å, c = 8.489 Å
Ba ×4 at 0.5000 0.2486 0.3748; neighbours 4 Li at 3.67 Å, 4 In at 3.67 Å, 6 Ba at 4.22–4.27 Å
Li ×2 at 0.0000 0.5000 0.6226; neighbours 8 Ba at 3.67 Å
In ×2 at 0.0000 0.0000 0.6259; neighbours 8 Ba at 3.67 Å
Volume 152.7 Å³ per formula unit, formation energy -0.260 eV/atom